## Crystal structures of Li3Mn3TiO8 (computed, ±2 kcal/mol)

A) P-1, 145.8 Å³ per formula unit, relative energy 0.0 kcal/mol
   Li: 6 O at 2.05–2.38 Å
   Ti: 6 O at 1.87–2.06 Å, 2 Mn at 2.82–2.85 Å
   Mn: 6 O at 1.88–2.33 Å, 0 to 2 Ti at 2.82–2.85 Å, 0 to 1 Mn at 2.80 Å
   O: 0 to 1 Ti at 1.87–2.06 Å, 2 to 3 Mn at 1.88–2.33 Å, 2 to 3 Li at 2.05–2.38 Å
B) Cc, 138.6 Å³ per formula unit, relative energy 0.5 kcal/mol
   Li: 6 O at 1.95–2.29 Å
   Ti: 6 O at 1.86–2.22 Å
   Mn: 6 O at 1.89–2.26 Å
   O: 2 to 3 Mn at 1.89–2.26 Å, 2 to 3 Li at 1.95–2.29 Å, 0 to 1 Ti at 1.86–2.22 Å
C) P-1, 145.8 Å³ per formula unit, relative energy 4.6 kcal/mol
   Li: 6 O at 2.01–2.34 Å
   Ti: 6 O at 1.92–1.97 Å, 2 Mn at 2.88 Å
   Mn: 6 O at 1.90–2.25 Å, 0 to 2 Ti at 2.88 Å
   O: 2 to 3 Mn at 1.90–2.25 Å, 2 to 3 Li at 2.01–2.34 Å, 0 to 1 Ti at 1.92–1.97 Å

## Crystal structures of Mn3TiO8 (±7 meV/atom)

1) R-3m, 128.1 Å³ per formula unit, energy above the lowest 57 meV/atom; a = 5.771 Å, c = 13.328 Å
   Ti (0.000, 0.000, 0.000): 6 O at 1.95 Å, 6 Mn at 2.89 Å
   Mn (0.167, 0.333, 0.333): 6 O at 1.90–1.92 Å, 2 Ti at 2.89 Å
   O (0.000, 0.000, 0.738): 3 Mn at 1.92 Å
   O (0.837, 0.674, 0.405): 2 Mn at 1.90 Å, 1 Ti at 1.95 Å
2) R-3m, 132.1 Å³ per formula unit, energy above the lowest 73 meV/atom; a = 5.664 Å, c = 14.270 Å
   Ti (0.333, 0.667, 0.667): 6 O at 1.96 Å, 6 Mn at 2.89 Å
   Mn (0.000, 0.500, 0.500): 6 O at 1.90 Å, 2 Ti at 2.89 Å
   O (0.333, 0.667, 0.432): 3 Mn at 1.90 Å
   O (0.183, 0.817, 0.576): 2 Mn at 1.91 Å, 1 Ti at 1.96 Å
3) P6_3mc, 123.1 Å³ per formula unit, energy above the lowest 0 meV/atom; a = 5.656 Å, c = 8.889 Å
   Ti (0.667, 0.333, 0.996): 6 O at 1.89–2.04 Å
   Mn (0.832, 0.664, 0.713): 6 O at 1.88–1.92 Å, 2 Mn at 2.80 Å
   O (0.835, 0.669, 0.100): 1 Ti at 1.89 Å, 2 Mn at 1.92 Å
   O (0.519, 0.481, 0.834): 2 Mn at 1.88 Å, 1 Ti at 2.04 Å
   O (0.667, 0.333, 0.602): 3 Mn at 1.89 Å
   O (0.000, 0.000, 0.818): 3 Mn at 1.89 Å

## Crystal structures of MgMn4Ti2O12 (±3 kcal/mol)

a) P1, 210.2 Å³ per formula unit, relative energy 0.0 kcal/mol
   Mg: 6 O at 2.05–2.19 Å
   Ti: 6 O at 1.83–2.15 Å, 1 Mn at 2.81–2.83 Å
   Mn: 6 O at 1.85–2.27 Å, 0 to 1 Ti at 2.81–2.83 Å
   O: 2 Mn at 1.85–2.27 Å, 1 Ti at 1.83–2.15 Å, 0 to 1 Mg at 2.05–2.19 Å

b) P1, 209.8 Å³ per formula unit, relative energy 1.6 kcal/mol
   Mg: 6 O at 2.05–2.19 Å
   Ti: 6 O at 1.83–2.21 Å, 2 Mn at 2.86–2.89 Å
   Mn: 6 O at 1.86–2.23 Å, 1 Ti at 2.86–2.89 Å
   O: 2 Mn at 1.86–2.23 Å, 1 Ti at 1.83–2.21 Å, 0 to 1 Mg at 2.05–2.19 Å